Relaxed crystal structure (calculated, ±0.7 kcal/mol per atom)

LiNSO4
Space group P2_1/c (No. 14), 56 atoms in the conventional cell
Cell: a = 8.431 Å, b = 5.360 Å, c = 20.693 Å, β = 90.08 °
Li ×4 at 0.0650 0.2355 0.3320
Li ×4 at 0.4112 0.2364 0.0751
S ×4 at 0.3739 0.2472 0.4226
S ×4 at 0.1251 0.2206 0.1746
N ×4 at 0.3734 0.7540 0.2629
N ×4 at 0.0461 0.9260 0.0005
O ×4 at 0.3122 0.2035 0.4898
O ×4 at 0.5103 0.4077 0.4225
O ×4 at 0.4179 0.9788 0.4134
O ×4 at 0.2509 0.3229 0.3791
O ×4 at 0.1169 0.2508 0.2433
O ×4 at 0.0198 0.4040 0.1396
O ×4 at 0.0986 0.9707 0.1522
O ×4 at 0.2741 0.3296 0.1476
Volume 116.9 Å³ per formula unit, formation energy −149 kcal/mol